# Crystal structures (calculated, from a machine-learned potential, ±5 kJ/mol per atom)

Mg6ZrSb
Space group Amm2 (No. 38), 16 atoms in the conventional cell
Cell: a = 5.009 Å, b = 6.483 Å, c = 10.863 Å
Mg ×4 at 0.0000 0.2414 0.0810; neighbours 8 Mg at 3.07–3.35 Å, 2 Zr at 3.13–3.19 Å, 2 Sb at 3.16 Å
Mg ×2 at 0.0000 0.5000 0.8358; neighbours 10 Mg at 3.10–3.18 Å, 2 Zr at 3.24 Å
Mg ×4 at 0.5000 0.2545 0.9175; neighbours 8 Mg at 3.07–3.30 Å, 2 Zr at 3.14 Å, 2 Sb at 3.16 Å
Mg ×2 at 0.5000 0.5000 0.6675; neighbours 10 Mg at 3.10–3.18 Å, 2 Sb at 3.24 Å
Zr ×2 at 0.0000 0.5000 0.3313; neighbours 2 Sb at 3.07 Å, 10 Mg at 3.13–3.24 Å
Sb ×2 at 0.5000 0.5000 0.1684; neighbours 2 Zr at 3.07 Å, 10 Mg at 3.16–3.24 Å
Volume 176.4 Å³ per formula unit, formation energy -62 kJ/mol

Mg6ZrSb
Space group Amm2 (No. 38), 16 atoms in the conventional cell
Cell: a = 5.212 Å, b = 6.046 Å, c = 11.205 Å
Mg ×4 at 0.5000 0.2480 0.4205; neighbours 8 Mg at 3.00–3.18 Å, 2 Zr at 3.16–3.21 Å, 2 Sb at 3.17–3.19 Å
Mg ×4 at 0.0000 0.7574 0.0772; neighbours 8 Mg at 2.93–3.24 Å, 2 Zr at 3.18 Å, 2 Sb at 3.21 Å
Mg ×2 at 0.0000 0.0000 0.3309; neighbours 10 Mg at 3.02–3.20 Å, 2 Zr at 3.15 Å
Mg ×2 at 0.0000 0.5000 0.3308; neighbours 10 Mg at 3.02–3.24 Å, 2 Sb at 3.17 Å
Zr ×2 at 0.5000 0.0000 0.1725; neighbours 2 Sb at 3.02 Å, 10 Mg at 3.15–3.21 Å
Sb ×2 at 0.5000 0.5000 0.1699; neighbours 2 Zr at 3.02 Å, 10 Mg at 3.17–3.21 Å
Volume 176.5 Å³ per formula unit, formation energy -58 kJ/mol

Mg2Sc
Space group C2/m (No. 12), 12 atoms in the conventional cell
Cell: a = 11.900 Å, b = 3.220 Å, c = 7.588 Å, β = 105.21 °
Mg ×4 at 0.9709 0.0000 0.1946; neighbours 4 Sc at 3.19–3.21 Å, 8 Mg at 3.21 Å
Mg ×4 at 0.6939 0.0000 0.1419; neighbours 3 Sc at 3.17–3.20 Å, 9 Mg at 3.21–3.24 Å
Sc ×4 at 0.6384 0.0000 0.5281; neighbours 7 Mg at 3.17–3.21 Å, 5 Sc at 3.21–3.23 Å
Volume 70.2 Å³ per formula unit, formation energy -5 kJ/mol

Mg3Sc
Space group Pm-3m (No. 221), 4 atoms in the conventional cell
Cell: a = 4.497 Å
Mg ×3 at 0.5000 0.5000 0.0000; neighbours 8 Mg at 3.18 Å, 4 Sc at 3.18 Å
Sc ×1 at 0.0000 0.0000 0.0000; neighbours 12 Mg at 3.18 Å
Volume 90.9 Å³ per formula unit, formation energy -13 kJ/mol

MgSc3
Space group Imm2 (No. 44), 8 atoms in the conventional cell
Cell: a = 3.309 Å, b = 10.532 Å, c = 5.537 Å
Mg ×2 at 0.5000 0.0000 0.8358; neighbours 10 Sc at 3.16–3.30 Å, 2 Mg at 3.31 Å
Sc ×4 at 0.5000 0.7444 0.4910; neighbours 3 Mg at 3.18–3.30 Å, 9 Sc at 3.23–3.31 Å
Sc ×2 at 0.5000 0.5000 0.8486; neighbours 4 Mg at 3.16–3.29 Å, 8 Sc at 3.25–3.31 Å
Volume 96.5 Å³ per formula unit, formation energy 10 kJ/mol

Mg149Sc
Space group P-6m2 (No. 187), 150 atoms in the conventional cell
Cell: a = 15.896 Å, c = 15.560 Å
Mg ×6 at 0.9340 0.6667 0.5000; neighbours 12 Mg at 3.17–3.20 Å
Mg ×3 at 0.9332 0.8664 0.5000; neighbours 12 Mg at 3.17–3.19 Å
Mg ×6 at 0.3349 0.8670 0.5000; neighbours 11 Mg at 3.13–3.21 Å, 1 Sc at 3.17 Å
Mg ×3 at 0.1329 0.8671 0.5000; neighbours 12 Mg at 3.17–3.21 Å
Mg ×3 at 0.5340 0.0680 0.5000; neighbours 12 Mg at 3.16–3.18 Å
Mg ×3 at 0.7333 0.2667 0.5000; neighbours 12 Mg at 3.16–3.19 Å
Mg ×6 at 0.5986 0.7993 0.6656; neighbours 12 Mg at 3.16–3.20 Å
Mg ×6 at 0.3999 0.7997 0.6660; neighbours 11 Mg at 3.16–3.20 Å, 1 Sc at 3.17 Å
Mg ×2 at 0.0000 0.0000 0.6665; neighbours 12 Mg at 3.18 Å
Mg ×12 at 0.0003 0.7998 0.6667; neighbours 12 Mg at 3.17–3.19 Å
Mg ×6 at 0.8001 0.1999 0.6668; neighbours 12 Mg at 3.17–3.18 Å
Mg ×12 at 0.6006 0.0011 0.6671; neighbours 12 Mg at 3.17–3.20 Å
Mg ×6 at 0.6002 0.2005 0.6671; neighbours 12 Mg at 3.17 Å
Mg ×12 at 0.5333 0.6666 0.8328; neighbours 12 Mg at 3.17 Å
Mg ×6 at 0.9334 0.8667 0.8332; neighbours 12 Mg at 3.18 Å
Mg ×6 at 0.7332 0.8666 0.8334; neighbours 12 Mg at 3.18–3.20 Å
Mg ×12 at 0.9333 0.6668 0.8335; neighbours 12 Mg at 3.17 Å
Mg ×6 at 0.7333 0.2667 0.8336; neighbours 12 Mg at 3.17 Å
Mg ×6 at 0.5335 0.0669 0.8338; neighbours 12 Mg at 3.17 Å
Mg ×2 at 0.3333 0.6667 0.8342; neighbours 12 Mg at 3.17–3.19 Å
Mg ×3 at 0.5998 0.7999 0.0000; neighbours 12 Mg at 3.18 Å
Mg ×3 at 0.4001 0.8002 0.0000; neighbours 12 Mg at 3.17–3.18 Å
Mg ×6 at 0.0001 0.8004 0.0000; neighbours 12 Mg at 3.17 Å
Mg ×6 at 0.3998 0.9998 0.0000; neighbours 12 Mg at 3.17 Å
Mg ×1 at 0.0000 0.0000 0.0000; neighbours 12 Mg at 3.17 Å
Mg ×3 at 0.8001 0.1999 0.0000; neighbours 12 Mg at 3.17 Å
Mg ×3 at 0.6000 0.2000 0.0000; neighbours 12 Mg at 3.17 Å
Sc ×1 at 0.3333 0.6667 0.5000; neighbours 12 Mg at 3.17 Å
Volume 3404.7 Å³ per formula unit, formation energy -1 kJ/mol